## Polymorphs of LiMnFeO4 (computed, ±1.1 kcal/mol)

A) P4_322, 67.2 Å³ per formula unit, relative energy 3.8 kcal/mol
   Li: 6 O at 1.99–2.09 Å
   Mn: 6 O at 1.83–1.96 Å
   Fe: 4 O at 1.85–1.90 Å
   O: 1 Mn at 1.83 Å, 1 Fe at 1.85 Å, 2 Li at 1.99–2.09 Å
   O: 2 Mn at 1.90–1.96 Å, 1 Fe at 1.90 Å, 1 Li at 2.09 Å
B) Imma, 69.5 Å³ per formula unit, relative energy 0.0 kcal/mol
   Li: 4 O at 1.90–2.01 Å
   Mn: 6 O at 1.89–1.92 Å
   Fe: 6 O at 1.99–2.04 Å
   O: 1 Mn at 1.89 Å, 1 Li at 1.90 Å, 2 Fe at 1.99 Å
   O: 2 Mn at 1.92 Å, 1 Li at 2.01 Å, 1 Fe at 2.04 Å


## Polymorphs of LiMnH10P3O14 (±7 meV/atom)

A) P-1, 289.0 Å³ per formula unit, energy above the lowest 0 meV/atom; a = 7.227 Å, b = 9.778 Å, c = 9.866 Å, α = 62.2 °, β = 70.4 °, γ = 85.9 °
   Li: 4 O at 1.89–2.01 Å
   Mn: 6 O at 2.13–2.19 Å
   P: 4 O at 1.48–1.60 Å
   H: 1 O at 0.97 Å
   O: 0 to 2 P at 1.48–1.60 Å, 0 to 1 Li at 1.89–2.01 Å, 0 to 1 Mn at 2.13–2.19 Å, 0 to 2 H at 0.97 Å
B) P-1, 294.1 Å³ per formula unit, energy above the lowest 166 meV/atom; a = 6.967 Å, b = 8.722 Å, c = 10.417 Å, α = 70.3 °, β = 85.8 °, γ = 80.9 °
   Li: 5 O at 1.95–2.21 Å
   Mn: 3 O at 2.14–2.29 Å, 1 Mn at 2.75 Å
   P: 4 O at 1.46–1.63 Å
   H: 1 O at 0.97–1.00 Å
   O: 0 to 2 P at 1.46–1.63 Å, 0 to 1 Li at 1.95–2.21 Å, 0 to 2 H at 0.97–1.00 Å, 0 to 1 Mn at 2.14–2.29 Å, 0 to 1 O at 1.46 Å